Crystal structure (calculated, machine-learned potential, ±6 kJ/mol per atom)

ThCu2Si2
Space group I4/mmm (No. 139), 10 atoms in the conventional cell
Cell: a = 4.082 Å, c = 9.843 Å
Th ×2 at 0.5000 0.5000 0.5000; neighbours 10 Si at 3.12–3.73 Å, 8 Cu at 3.20 Å, 4 Th at 4.08 Å
Cu ×4 at 0.5000 0.0000 0.2500; neighbours 4 Si at 2.40 Å, 4 Cu at 2.89 Å, 4 Th at 3.20 Å
Si ×4 at 0.5000 0.5000 0.1212; neighbours 1 Si at 2.39 Å, 4 Cu at 2.40 Å, 5 Th at 3.12–3.73 Å
Volume 82.0 Å³ per formula unit, formation energy -293 kJ/mol